# CePdGa3 polymorphs (calculated, ±0.8 kcal/mol)

a) I4mm, 95.3 Å³ per formula unit, energy above the lowest 1.3 kcal/mol
   Ce: 12 Ga at 3.15–3.48 Å, 5 Pd at 3.36–3.76 Å, 4 Ce at 4.26 Å
   Ga: 2 Pd at 2.47 Å, 6 Ga at 2.66–3.01 Å, 4 Ce at 3.29–3.48 Å
   Ga: 1 Pd at 2.42 Å, 4 Ga at 2.66 Å, 4 Ce at 3.15 Å
   Pd: 5 Ga at 2.42–2.47 Å, 5 Ce at 3.36–3.76 Å
b) Cmcm, 94.8 Å³ per formula unit, energy above the lowest 0.0 kcal/mol
   Ce: 12 Ga at 3.11–3.38 Å, 5 Pd at 3.26–3.61 Å, 4 Ce at 4.32 Å
   Ga: 1 Pd at 2.45 Å, 4 Ga at 2.63 Å, 4 Ce at 3.11–3.24 Å
   Ga: 2 Pd at 2.51 Å, 5 Ga at 2.63–2.93 Å, 4 Ce at 3.33–3.38 Å
   Pd: 5 Ga at 2.45–2.51 Å, 5 Ce at 3.26–3.61 Å